Polymorphs of Yb2SO2 (calculated, machine-learned potential, ±3 kJ/mol)

A) P-3m1, 77.3 Å³ per formula unit, relative energy 0.0 kJ/mol
   Yb: 4 O at 2.22–2.25 Å, 3 S at 2.82 Å
   S: 6 Yb at 2.82 Å
   O: 4 Yb at 2.22–2.25 Å

B) Pm, 103.6 Å³ per formula unit, relative energy 183.7 kJ/mol
   Yb: 3 O at 2.14–2.19 Å, 2 S at 2.70 Å
   Yb: 3 O at 2.11–2.13 Å, 2 S at 2.61–2.75 Å
   S: 4 Yb at 2.61–2.75 Å
   O: 3 Yb at 2.13 Å
   O: 3 Yb at 2.11–2.19 Å

---

Lowest-energy products of mixtures of solids, 0 K

2 Yb2S3 + 3 Ni = Ni3S2 + 4 YbS
Formation energies (kcal/mol): Yb2S3 -235.8; Ni 0.0; Ni3S2 -53.3; YbS -110.0.
ΔE = 1×(-53.3) + 4×(-110.0) − 2×(-235.8) − 3×(0.0) ≈ -22 ± 10 kcal/mol

BI3 + PbI2: no products of lower energy found

K2S + 3 NiS = K2Ni3S4
Formation energies (kcal/mol): K2S -86.7; NiS -21.9; K2Ni3S4 -180.5.
ΔE = 1×(-180.5) − 1×(-86.7) − 3×(-21.9) ≈ -28 ± 5 kcal/mol

---

2 Yb2S3 + 3 Hf ⟶ Hf2S + HfS + 4 YbS
Formation energies (kcal/mol): Yb2S3 -235.8; Hf 0.0; Hf2S -84.4; HfS -80.5; YbS -110.0.
ΔE = 1×(-84.4) + 1×(-80.5) + 4×(-110.0) − 2×(-235.8) − 3×(0.0) ≈ -133 ± 10 kcal/mol

RuCl3 + BCl3: no products of lower energy found

4 TlI3 + 3 Th ⟶ 4 Tl + 3 ThI4
Formation energies (kcal/mol): TlI3 -30.957; Th 0.000; Tl 0.000; ThI4 -160.114.
ΔE = 4×(0.000) + 3×(-160.114) − 4×(-30.957) − 3×(0.000) ≈ -357 ± 9 kcal/mol

2 Rb2Te + PtTe2 ⟶ 2 RbTe + Rb2PtTe2
Formation energies (kcal/mol): Rb2Te -81.1; PtTe2 -27.2; RbTe -46.5; Rb2PtTe2 -102.8.
ΔE = 2×(-46.5) + 1×(-102.8) − 2×(-81.1) − 1×(-27.2) ≈ -6 ± 6 kcal/mol

---

Yb2S3 + ZrS2: no products of lower energy found

ZnI2 + ErI3: no products of lower energy found

Sc2O3 + Sm2O3 → 2 SmScO3
Formation energies (eV): Sc2O3 -19.9254; Sm2O3 -18.8403; SmScO3 -19.5045.
ΔE = 2×(-19.5045) − 1×(-19.9254) − 1×(-18.8403) ≈ -0.24 ± 0.17 eV

---

Yb2S3 + SnS2: no products of lower energy found
2 RhCl3 + 6 Hg ⟶ 2 Rh + 3 Hg2Cl2   -171 ± 30 kJ/mol
NbI5 + PbI2: no products of lower energy found

---

Bond lengths by coordination number

{"bond": "Yb–S", "neighbours": "6", "average length, median (Å)": "2.69", "average length, middle 80% (Å)": "2.65–2.82", "crystals": "29", "example": "YbSmS2"}
{"bond": "Yb–S", "neighbours": "8", "average length, median (Å)": "2.90", "average length, middle 80% (Å)": "2.78–3.01", "crystals": "7", "example": "YbDy2S4"}